## Crystal structures (computed, machine-learned potential, ±0.7 kcal/mol per atom)

### NaMg6GaO8
Space group P4/mmm (No. 123), 16 atoms in the conventional cell
Cell: a = 4.243 Å, c = 8.362 Å
Na ×1; neighbours 6 O at 2.12–2.32 Å
Mg ×1; neighbours 6 O at 2.12 Å
Mg ×1; neighbours 6 O at 2.06–2.12 Å
Mg ×4; neighbours 6 O at 2.01–2.17 Å
Ga ×1; neighbours 6 O at 1.86–2.12 Å
O ×2; neighbours 1 Ga at 1.86 Å, 4 Mg at 2.14 Å, 1 Na at 2.32 Å
O ×2; neighbours 6 Mg at 2.06–2.12 Å
O ×2; neighbours 4 Mg at 2.01–2.12 Å, 2 Na at 2.12 Å
O ×2; neighbours 2 Ga at 2.12 Å, 4 Mg at 2.12–2.17 Å
Volume 150.5 Å³ per formula unit, formation energy -1035 kcal/mol

### NaMg14GaO16
Space group Pmmm (No. 47), 32 atoms in the conventional cell
Cell: a = 4.214 Å, b = 8.376 Å, c = 8.411 Å
Na ×1; neighbours 6 O at 2.11–2.29 Å
Mg ×1; neighbours 6 O at 1.99–2.14 Å
Mg ×1; neighbours 6 O at 2.05–2.16 Å
Mg ×2; neighbours 6 O at 2.03–2.15 Å
Mg ×2; neighbours 6 O at 2.08–2.11 Å
Mg ×2; neighbours 6 O at 2.08–2.12 Å
Mg ×2; neighbours 6 O at 2.08–2.12 Å
Mg ×4; neighbours 6 O at 2.06–2.14 Å
Ga ×1; neighbours 6 O at 1.90–2.11 Å
O ×2; neighbours 5 Mg at 1.99–2.11 Å, 1 Na at 2.21 Å
O ×2; neighbours 1 Ga at 2.05 Å, 5 Mg at 2.11–2.16 Å
O ×4; neighbours 6 Mg at 2.08–2.11 Å
O ×1; neighbours 4 Mg at 2.03–2.08 Å, 2 Na at 2.11 Å
O ×1; neighbours 2 Ga at 2.11 Å, 4 Mg at 2.12–2.15 Å
O ×1; neighbours 6 Mg at 2.08–2.12 Å
O ×1; neighbours 6 Mg at 2.09–2.11 Å
O ×2; neighbours 1 Ga at 1.90 Å, 4 Mg at 2.12 Å, 1 Na at 2.29 Å
O ×2; neighbours 6 Mg at 2.05–2.14 Å
Volume 296.9 Å³ per formula unit, formation energy -2198 kcal/mol

### Na7MgGa3P6O24
Space group P1 (No. 1), 123 atoms in the conventional cell
Cell: a = 8.696 Å, b = 8.698 Å, c = 21.181 Å, α = 89.65 °, β = 89.65 °, γ = 60.02 °
Na: neighbours 6 to 8 O at 2.31–3.04 Å
Mg: neighbours 6 O at 1.97–2.13 Å
Ga: neighbours 6 O at 1.87–2.08 Å
P: neighbours 4 O at 1.50–1.56 Å
O: neighbours 1 P at 1.50–1.56 Å, 0 to 1 Mg at 1.97–2.13 Å, 1 to 3 Na at 2.31–3.04 Å, 0 to 1 Ga at 1.87–2.08 Å
Volume 462.6 Å³ per formula unit, formation energy -2427 kcal/mol

### Na3MgGaP2SO12
Space group Cc (No. 9), 80 atoms in the conventional cell
Cell: a = 14.898 Å, b = 8.747 Å, c = 8.791 Å, β = 125.81 °
Na ×4; neighbours 8 O at 2.35–2.90 Å
Na ×4; neighbours 8 O at 2.30–3.04 Å
Na ×4; neighbours 6 O at 2.31–2.58 Å
Mg ×4; neighbours 6 O at 1.96–2.15 Å
Ga ×4; neighbours 6 O at 1.87–2.13 Å
P ×4; neighbours 4 O at 1.52–1.56 Å
P ×4; neighbours 4 O at 1.50–1.57 Å
S ×4; neighbours 4 O at 1.44–1.48 Å
O ×4; neighbours 1 P at 1.52 Å, 1 Mg at 2.02 Å, 2 Na at 2.41–2.90 Å
O ×4; neighbours 1 S at 1.44 Å, 1 Mg at 1.96 Å, 1 Na at 3.04 Å
O ×4; neighbours 1 P at 1.50 Å, 1 Mg at 1.99 Å, 1 Na at 2.30 Å
O ×4; neighbours 1 P at 1.56 Å, 1 Ga at 1.92 Å, 2 Na at 2.55–2.77 Å
O ×4; neighbours 1 P at 1.54 Å, 1 Ga at 1.87 Å, 1 Na at 2.72 Å
O ×4; neighbours 1 S at 1.48 Å, 1 Ga at 2.12 Å, 1 Na at 2.46 Å
O ×4; neighbours 1 P at 1.52 Å, 1 Mg at 2.06 Å, 2 Na at 2.35–2.37 Å
O ×4; neighbours 1 P at 1.52 Å, 1 Mg at 2.04 Å, 2 Na at 2.31–2.33 Å
O ×4; neighbours 1 S at 1.48 Å, 1 Mg at 2.15 Å, 3 Na at 2.41–2.58 Å
O ×4; neighbours 1 P at 1.54 Å, 1 Ga at 1.94 Å, 2 Na at 2.35–2.43 Å
O ×4; neighbours 1 S at 1.48 Å, 1 Ga at 2.13 Å, 2 Na at 2.44–2.47 Å
O ×4; neighbours 1 P at 1.57 Å, 1 Ga at 1.97 Å, 3 Na at 2.34–2.54 Å
Volume 232.2 Å³ per formula unit, formation energy -1120 kcal/mol

### Na3Mg2Ga2PS5O24
Space group P1 (No. 1), 111 atoms in the conventional cell
Cell: a = 8.485 Å, b = 8.508 Å, c = 21.520 Å, α = 89.99 °, β = 89.76 °, γ = 60.14 °
Na: neighbours 6 to 8 O at 2.24–2.91 Å
Mg: neighbours 6 O at 1.94–2.15 Å
Ga: neighbours 6 O at 1.83–2.10 Å
P: neighbours 4 O at 1.50–1.57 Å
S: neighbours 4 O at 1.44–1.49 Å
O: neighbours 0 to 1 S at 1.44–1.49 Å, 0 to 1 Ga at 1.83–2.10 Å, 0 to 2 Na at 2.24–2.91 Å, 0 to 1 P at 1.50–1.57 Å, 0 to 1 Mg at 1.94–2.15 Å
Volume 449.1 Å³ per formula unit, formation energy -1802 kcal/mol

### Na2MgGaPS2O12
Space group Cc (No. 9), 228 atoms in the conventional cell
Cell: a = 14.823 Å, b = 8.577 Å, c = 21.455 Å, β = 90.82 °
Na ×4; neighbours 7 O at 2.28–2.58 Å
Na ×4; neighbours 8 O at 2.29–2.78 Å
Na ×4; neighbours 8 O at 2.30–2.90 Å
Na ×4; neighbours 6 O at 2.31–2.54 Å
Na ×4; neighbours 6 O at 2.36–2.49 Å
Na ×4; neighbours 7 O at 2.35–3.04 Å
Mg ×4; neighbours 6 O at 1.96–2.16 Å
Mg ×4; neighbours 6 O at 1.94–2.13 Å
Mg ×4; neighbours 6 O at 1.95–2.10 Å
Ga ×4; neighbours 6 O at 1.90–2.11 Å
Ga ×4; neighbours 6 O at 1.85–2.09 Å
Ga ×4; neighbours 6 O at 1.86–2.15 Å
P ×4; neighbours 4 O at 1.50–1.57 Å
P ×4; neighbours 4 O at 1.50–1.57 Å
P ×4; neighbours 4 O at 1.50–1.56 Å
S ×4; neighbours 4 O at 1.44–1.48 Å
S ×4; neighbours 4 O at 1.44–1.49 Å
S ×4; neighbours 4 O at 1.45–1.49 Å
S ×4; neighbours 4 O at 1.45–1.49 Å
S ×4; neighbours 4 O at 1.44–1.49 Å
S ×4; neighbours 4 O at 1.43–1.49 Å
O ×4; neighbours 1 P at 1.51 Å, 1 Mg at 2.00 Å, 1 Na at 2.33 Å
O ×4; neighbours 1 S at 1.44 Å, 1 Mg at 1.96 Å
O ×4; neighbours 1 S at 1.44 Å, 1 Mg at 1.97 Å
O ×4; neighbours 1 P at 1.57 Å, 1 Ga at 1.90 Å, 2 Na at 2.54 Å
O ×4; neighbours 1 S at 1.47 Å, 1 Ga at 1.96 Å
O ×4; neighbours 1 S at 1.48 Å, 1 Ga at 1.97 Å
O ×4; neighbours 1 S at 1.45 Å, 1 Mg at 2.02 Å, 1 Na at 3.04 Å
O ×4; neighbours 1 S at 1.45 Å, 1 Mg at 2.01 Å, 1 Na at 2.56 Å
O ×4; neighbours 1 P at 1.50 Å, 1 Mg at 1.94 Å, 1 Na at 2.28 Å
O ×4; neighbours 1 S at 1.48 Å, 1 Ga at 1.97 Å, 1 Na at 2.78 Å
O ×4; neighbours 1 P at 1.54 Å, 1 Ga at 1.85 Å
O ×4; neighbours 1 S at 1.49 Å, 1 Ga at 2.09 Å, 1 Na at 2.47 Å
O ×4; neighbours 1 S at 1.44 Å, 1 Mg at 2.02 Å, 1 Na at 2.90 Å
O ×4; neighbours 1 S at 1.43 Å, 1 Mg at 1.95 Å
O ×4; neighbours 1 P at 1.51 Å, 1 Mg at 1.98 Å, 1 Na at 2.34 Å
O ×4; neighbours 1 S at 1.49 Å, 1 Ga at 2.04 Å, 1 Na at 2.58 Å
O ×4; neighbours 1 P at 1.56 Å, 1 Ga at 1.86 Å, 1 Na at 2.50 Å
O ×4; neighbours 1 S at 1.47 Å, 1 Ga at 1.97 Å
O ×4; neighbours 1 S at 1.47 Å, 1 Mg at 2.16 Å, 2 Na at 2.34–2.46 Å
O ×4; neighbours 1 P at 1.50 Å, 1 Mg at 1.98 Å, 1 Na at 2.31 Å
O ×4; neighbours 1 S at 1.47 Å, 1 Mg at 2.06 Å, 2 Na at 2.40–2.54 Å
O ×4; neighbours 1 S at 1.49 Å, 1 Ga at 2.11 Å, 2 Na at 2.33–2.44 Å
O ×4; neighbours 1 S at 1.47 Å, 1 Ga at 2.02 Å, 1 Na at 2.53 Å
O ×4; neighbours 1 P at 1.57 Å, 1 Ga at 1.91 Å, 2 Na at 2.33–2.51 Å
O ×4; neighbours 1 P at 1.50 Å, 1 Mg at 1.97 Å, 1 Na at 2.36 Å
O ×4; neighbours 1 S at 1.47 Å, 1 Mg at 2.11 Å, 2 Na at 2.40 Å
O ×4; neighbours 1 S at 1.46 Å, 1 Mg at 2.13 Å, 2 Na at 2.36–2.49 Å
O ×4; neighbours 1 S at 1.47 Å, 1 Ga at 2.02 Å, 1 Na at 2.45 Å
O ×4; neighbours 1 S at 1.49 Å, 1 Ga at 2.07 Å, 2 Na at 2.42–2.48 Å
O ×4; neighbours 1 P at 1.56 Å, 1 Ga at 1.92 Å, 2 Na at 2.30–2.38 Å
O ×4; neighbours 1 S at 1.45 Å, 1 Mg at 2.06 Å, 1 Na at 2.37 Å
O ×4; neighbours 1 P at 1.53 Å, 1 Mg at 2.02 Å, 2 Na at 2.29–2.45 Å
O ×4; neighbours 1 S at 1.47 Å, 1 Mg at 2.10 Å, 2 Na at 2.51–2.54 Å
O ×4; neighbours 1 P at 1.56 Å, 1 Ga at 1.91 Å, 2 Na at 2.30–2.62 Å
O ×4; neighbours 1 S at 1.47 Å, 1 Ga at 1.99 Å, 1 Na at 2.35 Å
O ×4; neighbours 1 S at 1.49 Å, 1 Ga at 2.15 Å, 2 Na at 2.38–2.41 Å
Volume 227.3 Å³ per formula unit, formation energy -972 kcal/mol

### Na4Mg2Ga2SiS5O24
Space group P1 (No. 1), 114 atoms in the conventional cell
Cell: a = 8.557 Å, b = 8.581 Å, c = 21.600 Å, α = 89.65 °, β = 89.99 °, γ = 60.34 °
Na: neighbours 6 to 8 O at 2.20–3.00 Å
Mg: neighbours 6 O at 1.90–2.20 Å
Ga: neighbours 6 O at 1.78–2.24 Å
Si: neighbours 4 O at 1.58–1.67 Å
S: neighbours 4 O at 1.43–1.50 Å
O: neighbours 0 to 1 S at 1.43–1.50 Å, 0 to 1 Mg at 1.90–2.20 Å, 0 to 3 Na at 2.20–3.00 Å, 0 to 1 Ga at 1.78–2.24 Å, 0 to 1 Si at 1.58–1.67 Å
Volume 459.4 Å³ per formula unit, formation energy -1866 kcal/mol

### Na14Mg4Ga4Si5S7O48
Space group P1 (No. 1), 246 atoms in the conventional cell
Cell: a = 8.788 Å, b = 15.440 Å, c = 21.374 Å, α = 89.20 °, β = 89.99 °, γ = 89.84 °
Na: neighbours 6 to 9 O at 2.23–3.05 Å
Mg: neighbours 5 to 6 O at 1.90–2.54 Å
Ga: neighbours 4 to 6 O at 1.75–2.34 Å
Si: neighbours 4 O at 1.59–1.68 Å
S: neighbours 4 O at 1.44–1.50 Å
O: neighbours 0 to 1 Si at 1.59–1.68 Å, 0 to 1 Mg at 1.90–2.54 Å, 0 to 4 Na at 2.23–3.05 Å, 0 to 1 S at 1.44–1.50 Å, 0 to 1 Ga at 1.75–2.34 Å
Volume 966.6 Å³ per formula unit, formation energy -4374 kcal/mol